Relaxed crystal structure (computed, ±0.05 eV/atom)

LaPdPb
Space group P-62m (No. 189), 9 atoms in the conventional cell
Cell: a = 7.719 Å, c = 4.180 Å
La ×3; neighbours 5 Pd at 3.14–3.15 Å, 6 Pb at 3.33–3.46 Å, 6 La at 4.05–4.18 Å
Pd ×2; neighbours 3 Pb at 2.92 Å, 6 La at 3.14 Å
Pd ×1; neighbours 6 Pb at 2.87 Å, 3 La at 3.15 Å
Pb ×3; neighbours 4 Pd at 2.87–2.92 Å, 6 La at 3.33–3.46 Å, 2 Pb at 3.41 Å
Volume 71.9 Å³ per formula unit, formation energy -0.902 eV/atom
Same arrangement of atoms: LaNiIn, MgHoPd, MgCePd, ZrNiAl


Relaxed crystal structures (±5 kJ/mol per atom)

La2Pd2Pb
Space group P4/mbm (No. 127), 10 atoms in the conventional cell
Cell: a = 7.907 Å, c = 3.911 Å
La ×4 at 0.1780 0.6780 0.5000; neighbours 6 Pd at 2.95–3.12 Å, 4 Pb at 3.51 Å, 7 La at 3.91–4.11 Å
Pd ×4 at 0.1240 0.3760 0.0000; neighbours 1 Pd at 2.77 Å, 6 La at 2.95–3.12 Å, 2 Pb at 3.13 Å
Pb ×2 at 0.0000 0.0000 0.0000; neighbours 4 Pd at 3.13 Å, 8 La at 3.51 Å
Volume 122.2 Å³ per formula unit, formation energy -430 kJ/mol

LaPd2Pb
Space group Amm2 (No. 38), 8 atoms in the conventional cell
Cell: a = 4.469 Å, b = 3.945 Å, c = 9.966 Å
La ×2 at 0.0000 0.0000 0.8941; neighbours 7 Pd at 2.71–3.05 Å, 6 Pb at 3.59–3.69 Å, 4 La at 3.95–4.47 Å
Pd ×2 at 0.5000 0.5000 0.8278; neighbours 2 Pd at 2.75 Å, 3 Pb at 2.83–2.92 Å, 4 La at 3.05 Å
Pd ×2 at 0.0000 0.5000 0.6665; neighbours 3 La at 2.71–3.01 Å, 2 Pd at 2.75 Å, 4 Pb at 3.03 Å
Pb ×2 at 0.5000 0.0000 0.6118; neighbours 7 Pd at 2.83–3.03 Å, 6 La at 3.59–3.69 Å
Volume 87.9 Å³ per formula unit, formation energy -273 kJ/mol